Crystal structure (calculated, ±3 kJ/mol per atom)

### BiI3
Space group C2/m (No. 12), 16 atoms in the conventional cell
Cell: a = 7.456 Å, b = 12.922 Å, c = 7.343 Å, β = 109.78 °
Bi ×4 at 0.0000 0.8334 0.0000; neighbours 6 I at 3.07 Å
I ×4 at 0.7531 0.5000 0.2654; neighbours 2 Bi at 3.08 Å
I ×8 at 0.2483 0.8341 0.7402; neighbours 2 Bi at 3.07 Å
Volume 166.4 Å³ per formula unit, formation energy -152 kJ/mol


Reaction energies between solids at 0 K

2 BiI3 + 3 CsI → Cs3Bi2I9
Formation energies (eV): BiI3 −1.588; CsI −3.609; Cs3Bi2I9 −14.604.
ΔE = 1×(−14.604) − 2×(−1.588) − 3×(−3.609) ≈ −0.60 ± 0.1 eV

FeS + CoS → CoFeS2
Formation energies (eV): FeS −0.930; CoS −0.855; CoFeS2 −1.774.
ΔE = 1×(−1.774) − 1×(−0.930) − 1×(−0.855) ≈ 0.01 ± 0.09 eV

2 SnBr2 + TlBr → TlSn2Br5
Formation energies (eV): SnBr2 −2.51; TlBr −1.71; TlSn2Br5 −6.94.
ΔE = 1×(−6.94) − 2×(−2.51) − 1×(−1.71) = −0.21 ± 0.06 eV

2 AlCl3 + SrCl2 → SrAl2Cl8
Formation energies (eV): AlCl3 −7.366; SrCl2 −8.679; SrAl2Cl8 −23.721.
ΔE = 1×(−23.721) − 2×(−7.366) − 1×(−8.679) ≈ −0.31 ± 0.08 eV

3 MoO3 + Bi2O3 → Bi2Mo3O12
Formation energies (eV): MoO3 −7.804; Bi2O3 −5.924; Bi2Mo3O12 −30.307.
ΔE = 1×(−30.307) − 3×(−7.804) − 1×(−5.924) ≈ −0.97 ± 0.3 eV

3 GeO2 + 2 Sb2O3 → Ge3Sb4O12
Formation energies (eV): GeO2 −6.01; Sb2O3 −7.41; Ge3Sb4O12 −32.56.
ΔE = 1×(−32.56) − 3×(−6.01) − 2×(−7.41) = 0.29 ± 0.3 eV

2 UO3 + Cs2O → Cs2U2O7
Formation energies (eV): UO3 −12.879; Cs2O −3.516; Cs2U2O7 −33.682.
ΔE = 1×(−33.682) − 2×(−12.879) − 1×(−3.516) ≈ −4.41 ± 0.18 eV

B2O3 + 2 Bi2O3 → Bi4B2O9
Formation energies (eV): B2O3 −13.420; Bi2O3 −5.924; Bi4B2O9 −25.719.
ΔE = 1×(−25.719) − 1×(−13.420) − 2×(−5.924) ≈ −0.45 ± 0.2 eV